Crystal structures (calculated, ±5 kJ/mol per atom)

### Ca4Cr5Te3O18
Space group C2 (No. 5), 120 atoms in the conventional cell
Cell: a = 14.679 Å, b = 9.970 Å, c = 10.736 Å, β = 100.22 °
Ca ×4 at 0.7817 0.3592 0.3979
Ca ×4 at 0.9599 0.5153 0.2457
Ca ×4 at 0.9589 0.8571 0.7546
Ca ×4 at 0.2905 0.5427 0.8969
Cr ×4 at 0.8622 0.3402 0.9582
Cr ×4 at 0.3593 0.5373 0.4647
Cr ×4 at 0.1671 0.5011 0.3083
Cr ×4 at 0.6609 0.4025 0.8115
Cr ×2 at 0.0000 0.0507 0.0000
Cr ×2 at 0.0000 0.3394 0.5000
Te ×4 at 0.8402 0.6890 0.9176
Te ×4 at 0.9958 0.1830 0.2595
Te ×4 at 0.8478 0.7050 0.4196
O ×4 at 0.2940 0.3305 0.8142
O ×4 at 0.9042 0.3801 0.8170
O ×4 at 0.9150 0.4684 0.5708
O ×4 at 0.0708 0.1816 0.4289
O ×4 at 0.9134 0.7497 0.2795
O ×4 at 0.4282 0.5555 0.8244
O ×4 at 0.0830 0.3241 0.6582
O ×4 at 0.2451 0.6301 0.4315
O ×4 at 0.8637 0.4717 0.0648
O ×4 at 0.2552 0.2761 0.0856
O ×4 at 0.5764 0.5315 0.6949
O ×4 at 0.7557 0.5534 0.8368
O ×4 at 0.0858 0.6407 0.2109
O ×4 at 0.6302 0.4054 0.4230
O ×4 at 0.7897 0.5720 0.3136
O ×4 at 0.7220 0.3728 0.6456
O ×4 at 0.5873 0.4169 0.9426
O ×4 at 0.0927 0.1878 0.9709
Volume 386.6 Å³ per formula unit, formation energy -6179 kJ/mol

---

### MgS2O9
Space group P1 (No. 1), 48 atoms in the conventional cell
Cell: a = 6.169 Å, b = 9.591 Å, c = 11.775 Å, α = 87.58 °, β = 88.39 °, γ = 72.52 °
Mg ×1 at 0.4982 0.4869 0.9960
Mg ×1 at 0.8191 0.9933 0.5303
Mg ×1 at 0.7491 0.5113 0.4979
Mg ×1 at 0.9798 0.9849 0.9947
S ×1 at 0.5040 0.3880 0.2807
S ×1 at 0.9301 0.8836 0.2599
S ×1 at 0.5447 0.6442 0.7369
S ×1 at 0.0002 0.1216 0.7426
S ×1 at 0.0890 0.4322 0.2789
S ×1 at 0.3127 0.9045 0.2133
S ×1 at 0.9628 0.5937 0.7253
S ×1 at 0.6436 0.0957 0.7812
O ×1 at 0.0390 0.5665 0.2136
O ×1 at 0.3347 0.9973 0.3008
O ×1 at 0.9823 0.5181 0.6195
O ×1 at 0.7037 0.0022 0.8832
O ×1 at 0.0213 0.5033 0.8258
O ×1 at 0.6272 0.0167 0.6801
O ×1 at 0.0358 0.4435 0.3993
O ×1 at 0.2458 0.9741 0.1024
O ×1 at 0.0748 0.3030 0.2282
O ×1 at 0.4547 0.7566 0.2145
O ×1 at 0.0042 0.7325 0.7186
O ×1 at 0.4761 0.2339 0.7918
O ×1 at 0.7504 0.6169 0.0270
O ×1 at 0.7638 0.2092 0.4824
O ×1 at 0.2914 0.2456 0.5592
O ×1 at 0.1854 0.7790 0.9419
O ×1 at 0.2473 0.3584 0.0050
O ×1 at 0.1951 0.8139 0.4998
O ×1 at 0.7397 0.7248 0.4420
O ×1 at 0.7997 0.1970 0.0402
O ×1 at 0.5333 0.4400 0.1645
O ×1 at 0.8432 0.9869 0.3512
O ×1 at 0.5114 0.5861 0.6275
O ×1 at 0.1224 0.0573 0.8466
O ×1 at 0.5207 0.5465 0.8321
O ×1 at 0.0616 0.0245 0.6455
O ×1 at 0.5538 0.4799 0.3662
O ×1 at 0.8231 0.9337 0.1495
O ×1 at 0.2326 0.6744 0.0223
O ×1 at 0.3289 0.1559 0.4868
O ×1 at 0.7740 0.2999 0.5612
O ×1 at 0.7208 0.7378 0.9855
O ×1 at 0.7553 0.3007 0.9587
O ×1 at 0.7051 0.8124 0.5280
O ×1 at 0.2169 0.7042 0.4486
O ×1 at 0.2914 0.2276 0.0132
Volume 166.0 Å³ per formula unit, formation energy -1150 kJ/mol

---

### Ca2WO5
Space group P2_1 (No. 4), 32 atoms in the conventional cell
Cell: a = 7.483 Å, b = 5.263 Å, c = 11.017 Å, β = 109.22 °
Ca ×2 at 0.6512 0.0805 0.0638
Ca ×2 at 0.6581 0.4201 0.5637
Ca ×2 at 0.8465 0.5149 0.8793
Ca ×2 at 0.8361 0.9859 0.3802
W ×2 at 0.5212 0.0070 0.7498
W ×2 at 0.0197 0.9931 0.7498
O ×2 at 0.5027 0.2673 0.8618
O ×2 at 0.7488 0.3655 0.2526
O ×2 at 0.6125 0.7942 0.8947
O ×2 at 0.8917 0.8071 0.1774
O ×2 at 0.5051 0.2297 0.3628
O ×2 at 0.7557 0.1339 0.7508
O ×2 at 0.6123 0.7020 0.3954
O ×2 at 0.9397 0.3481 0.0824
O ×2 at 0.8930 0.6955 0.6792
O ×2 at 0.9438 0.1553 0.5836
Volume 102.4 Å³ per formula unit, formation energy -2271 kJ/mol

---

### Bi3O2F5
Space group P2_12_12_1 (No. 19), 40 atoms in the conventional cell
Cell: a = 5.423 Å, b = 6.143 Å, c = 17.538 Å
Bi ×4 at 0.9412 0.0510 0.3393
Bi ×4 at 0.9452 0.0080 0.6420
Bi ×4 at 0.9901 0.4472 0.5026
O ×4 at 0.7541 0.7449 0.9217
O ×4 at 0.7618 0.7488 0.0769
F ×4 at 0.9776 0.9102 0.5186
F ×4 at 0.8184 0.7774 0.7688
F ×4 at 0.8357 0.8168 0.2262
F ×4 at 0.9076 0.1262 0.8690
F ×4 at 0.9086 0.1581 0.1213
Volume 146.1 Å³ per formula unit, formation energy -1951 kJ/mol

---

### Cs2SnCl6
Space group Fm-3m (No. 225), 36 atoms in the conventional cell
Cell: a = 10.228 Å
Cs ×8 at 0.7500 0.2500 0.2500
Sn ×4 at 0.0000 0.5000 0.5000
Cl ×24 at 0.0000 0.7626 0.0000
Volume 267.5 Å³ per formula unit, formation energy -1581 kJ/mol

---

### LiAu2Pb
Space group Cm (No. 8), 8 atoms in the conventional cell
Cell: a = 9.047 Å, b = 3.170 Å, c = 6.625 Å, β = 126.89 °
Li ×2 at 0.9551 0.0000 0.0598
Pb ×2 at 0.0505 0.5000 0.7534
Au ×2 at 0.1923 0.5000 0.4729
Au ×2 at 0.8024 0.5000 0.2139
Volume 76.0 Å³ per formula unit, formation energy -40 kJ/mol